Crystal structure (calculated, ±0.05 eV/atom)

### ZnH26B10O8
Space group C2/c (No. 15), 180 atoms in the conventional cell
Cell: a = 12.644 Å, b = 6.336 Å, c = 18.666 Å, β = 104.21 °
Zn ×4 at 0.2500 0.7500 0.5000
B ×8 at 0.0185 0.6662 0.6551
B ×8 at 0.0479 0.8548 0.7212
B ×8 at 0.1047 0.5862 0.7350
B ×8 at 0.9680 0.4770 0.7014
B ×8 at 0.0891 0.7443 0.8126
H ×8 at 0.1063 0.5504 0.9456
H ×8 at 0.6414 0.1073 0.0296
H ×8 at 0.8869 0.9696 0.5818
H ×8 at 0.9626 0.1334 0.5580
H ×8 at 0.1765 0.7539 0.6292
H ×8 at 0.2950 0.8411 0.6467
H ×8 at 0.3507 0.5989 0.9050
H ×8 at 0.3904 0.7812 0.8630
H ×8 at 0.0304 0.6661 0.5936
H ×8 at 0.0876 0.0186 0.7109
H ×8 at 0.1928 0.5161 0.7351
H ×8 at 0.9388 0.3108 0.6731
H ×8 at 0.1705 0.8112 0.8534
O ×8 at 0.1583 0.5158 0.9913
O ×8 at 0.8896 0.0718 0.5437
O ×8 at 0.2283 0.8297 0.6079
O ×8 at 0.3970 0.7236 0.9118
Volume 362.4 Å³ per formula unit, formation energy -0.644 eV/atom